# Polymorphs of Nb3Ni (calculated, ±7 meV/atom)

a) Pm-3m, 64.7 Å³ per formula unit, energy above the lowest 86 meV/atom; a = 4.014 Å
   Nb (0.500, 0.000, 0.000): 14 Nb at 2.84–4.01 Å, 4 Ni at 2.84 Å
   Ni (0.500, 0.500, 0.500): 12 Nb at 2.84 Å
b) Fm-3m, 64.3 Å³ per formula unit, energy above the lowest 0 meV/atom; a = 6.361 Å
   Nb (0.000, 0.000, 0.000): 8 Nb at 2.75 Å, 6 Ni at 3.18 Å
   Nb (0.750, 0.250, 0.750): 4 Ni at 2.75 Å, 10 Nb at 2.75–3.18 Å
   Ni (0.000, 0.000, 0.500): 14 Nb at 2.75–3.18 Å
c) I4/mmm, 65.2 Å³ per formula unit, energy above the lowest 71 meV/atom; a = 3.896 Å, c = 8.589 Å
   Nb (0.500, 0.500, 0.000): 4 Ni at 2.75 Å, 12 Nb at 2.90–3.90 Å
   Nb (0.000, 0.500, 0.250): 12 Nb at 2.75–3.90 Å, 4 Ni at 2.90 Å
   Ni (0.000, 0.000, 0.000): 12 Nb at 2.75–2.90 Å

# Crystal structures (±5 kJ/mol per atom)

Nb3Ni2Si
Space group Fd-3m (No. 227), 96 atoms in the conventional cell, origin choice 2
Cell: a = 11.146 Å
Nb ×48 at 0.8750 0.5772 0.8750
Si ×16 at 0.5000 0.5000 0.0000
Ni ×32 at 0.7070 0.7070 0.2070
Volume 86.5 Å³ per formula unit, formation energy -230 kJ/mol

---

Nb2TcNi
Space group P4/mmm (No. 123), 4 atoms in the conventional cell
Cell: a = 4.356 Å, c = 3.199 Å
Nb ×2 at 0.0000 0.5000 0.5000
Tc ×1 at 0.5000 0.5000 0.0000
Ni ×1 at 0.0000 0.0000 0.0000
Volume 60.7 Å³ per formula unit, formation energy -71 kJ/mol

---

NbNiTe2
Space group Pmna (No. 53), 16 atoms in the conventional cell
Cell: a = 7.941 Å, b = 7.190 Å, c = 6.238 Å
Nb ×4 at 0.2072 0.0000 0.5000
Ni ×4 at 0.0000 0.8771 0.8552
Te ×4 at 0.0000 0.2244 0.7507
Te ×4 at 0.2500 0.6757 0.7500
Volume 89.0 Å³ per formula unit, formation energy -205 kJ/mol

---

NbNiTe5
Space group Cmcm (No. 63), 28 atoms in the conventional cell
Cell: a = 3.645 Å, b = 13.221 Å, c = 15.043 Å
Nb ×4 at 0.5000 0.0101 0.7500
Ni ×4 at 0.5000 0.5000 0.0000
Te ×8 at 0.5000 0.1066 0.9246
Te ×4 at 0.0000 0.1720 0.7500
Te ×8 at 0.0000 0.1035 0.1439
Volume 181.2 Å³ per formula unit, formation energy -259 kJ/mol

# Polymorphs of Li2NiNb6O18 (±4 kcal/mol)

A) P1, 309.2 Å³ per formula unit, relative energy 1.1 kcal/mol
   Li: 6 O at 1.93–2.45 Å
   Nb: 6 O at 1.77–2.26 Å
   Ni: 6 O at 1.83–1.94 Å
   O: 2 Nb at 1.77–2.26 Å, 0 to 2 Li at 1.93–2.45 Å, 0 to 1 Ni at 1.83–1.94 Å

B) P1, 310.2 Å³ per formula unit, relative energy 0.0 kcal/mol
   Li: 6 O at 1.91–2.46 Å
   Nb: 6 O at 1.79–2.23 Å
   Ni: 6 O at 1.83–1.96 Å
   O: 2 Nb at 1.79–2.23 Å, 0 to 1 Li at 1.91–2.46 Å, 0 to 1 Ni at 1.83–1.96 Å

# Polymorphs of Mg6NbNi (±7 meV/atom)

1) Amm2, 154.1 Å³ per formula unit, energy above the lowest 5 meV/atom; a = 4.766 Å, b = 5.913 Å, c = 10.937 Å
   Mg (0.500, 0.739, 0.082): 1 Ni at 2.81 Å, 8 Mg at 2.83–3.16 Å, 2 Nb at 3.01 Å
   Mg (0.500, 0.000, 0.324): 10 Mg at 2.93–3.16 Å, 2 Ni at 2.96 Å
   Mg (0.000, 0.256, 0.424): 8 Mg at 2.89–3.18 Å, 2 Nb at 2.94–3.28 Å, 2 Ni at 3.08 Å
   Mg (0.000, 0.000, 0.169): 10 Mg at 2.93–3.18 Å, 2 Nb at 2.97 Å
   Nb (0.000, 0.500, 0.191): 2 Ni at 2.69 Å, 10 Mg at 2.94–3.28 Å
   Ni (0.500, 0.500, 0.304): 2 Nb at 2.69 Å, 8 Mg at 2.81–3.08 Å
2) Pm, 154.6 Å³ per formula unit, energy above the lowest 0 meV/atom; a = 5.894 Å, b = 4.560 Å, c = 6.017 Å, β = 107.0 °
   Mg (0.676, 0.500, 0.436): 10 Mg at 2.94–3.34 Å, 1 Ni at 2.98 Å, 2 Nb at 3.01–3.07 Å
   Mg (0.136, 0.500, 0.231): 2 Ni at 2.77–3.25 Å, 8 Mg at 2.83–3.29 Å, 2 Nb at 3.18–3.79 Å
   Mg (0.882, 0.000, 0.756): 2 Ni at 2.78 Å, 7 Mg at 2.87–3.16 Å, 2 Nb at 3.11 Å
   Mg (0.342, 0.000, 0.597): 9 Mg at 2.83–3.34 Å, 2 Ni at 2.87 Å, 2 Nb at 3.06 Å
   Mg (0.355, 0.000, 0.071): 9 Mg at 2.79–3.36 Å, 2 Ni at 2.91 Å, 2 Nb at 3.01 Å
   Mg (0.850, 0.000, 0.222): 9 Mg at 2.79–3.36 Å, 2 Nb at 3.05 Å
   Nb (0.601, 0.500, 0.909): 2 Ni at 2.50–3.60 Å, 12 Mg at 3.01–3.79 Å
   Ni (0.158, 0.500, 0.778): 2 Nb at 2.50–3.60 Å, 9 Mg at 2.77–3.25 Å